Relaxed crystal structures (computed, machine-learned potential, ±1.2 kcal/mol per atom)

### NaTl
Space group P-3m1 (No. 164), 8 atoms in the conventional cell
Cell: a = 5.058 Å, c = 9.940 Å
Na ×2 at 0.3333 0.6667 0.4051; neighbours 7 Tl at 3.23–3.66 Å, 4 Na at 3.38–3.48 Å
Na ×2 at 0.6667 0.3333 0.9347; neighbours 10 Tl at 3.15–3.82 Å, 4 Na at 3.20–3.38 Å
Tl ×2 at 0.0000 0.0000 0.1832; neighbours 3 Tl at 3.04 Å, 9 Na at 3.15–3.82 Å
Tl ×2 at 0.3333 0.6667 0.7333; neighbours 3 Tl at 3.04 Å, 8 Na at 3.23–3.54 Å
Volume 55.1 Å³ per formula unit, formation energy -6 kcal/mol

### NaTl
Space group Fd-3m (No. 227), 16 atoms in the conventional cell, origin choice 2
Cell: a = 7.386 Å
Na ×8 at 0.1250 0.6250 0.1250; neighbours 4 Na at 3.20 Å, 10 Tl at 3.20–3.69 Å
Tl ×8 at 0.1250 0.1250 0.1250; neighbours 4 Tl at 3.20 Å, 10 Na at 3.20–3.69 Å
Volume 50.4 Å³ per formula unit, formation energy -7 kcal/mol
Same arrangement of atoms: PuPd, LiGa, LiCd, NaIn

### NaTl3
Space group P6_3/mmc (No. 194), 8 atoms in the conventional cell
Cell: a = 6.742 Å, c = 5.343 Å
Na ×2 at 0.3333 0.6667 0.7500; neighbours 12 Tl at 3.31–3.37 Å
Tl ×6 at 0.1663 0.3326 0.2500; neighbours 8 Tl at 3.30–3.38 Å, 4 Na at 3.31–3.37 Å
Volume 105.2 Å³ per formula unit, formation energy -10 kcal/mol
Same arrangement of atoms: FeCu3, HoLu3, CaPr3, TcRe3

### Na3Tl
Space group Pm-3m (No. 221), 4 atoms in the conventional cell
Cell: a = 4.892 Å
Na ×3 at 0.0000 0.5000 0.5000; neighbours 8 Na at 3.46 Å, 4 Tl at 3.46 Å
Tl ×1 at 0.0000 0.0000 0.0000; neighbours 12 Na at 3.46 Å
Volume 117.1 Å³ per formula unit, formation energy -7 kcal/mol
Same arrangement of atoms: TlBi3, Rb3Zr, Ca3Y, Mg3In